## Relaxed crystal structures (computed, ±1.2 kcal/mol per atom)

CaTbRh2
Space group Fm-3m (No. 225), 16 atoms in the conventional cell
Cell: a = 6.779 Å
Ca ×4 at 0.0000 0.0000 0.5000; neighbours 8 Rh at 2.94 Å, 6 Tb at 3.39 Å
Tb ×4 at 0.5000 0.0000 0.5000; neighbours 8 Rh at 2.94 Å, 6 Ca at 3.39 Å, 12 Tb at 4.79 Å
Rh ×8 at 0.2500 0.2500 0.7500; neighbours 4 Tb at 2.94 Å, 4 Ca at 2.94 Å, 6 Rh at 3.39 Å
Volume 77.9 Å³ per formula unit, formation energy -48 kcal/mol

CaYRh2
Space group Fm-3m (No. 225), 16 atoms in the conventional cell
Cell: a = 6.771 Å
Ca ×4 at 0.5000 0.5000 0.5000; neighbours 8 Rh at 2.93 Å, 6 Y at 3.39 Å
Y ×4 at 0.0000 0.0000 0.0000; neighbours 8 Rh at 2.93 Å, 6 Ca at 3.39 Å
Rh ×8 at 0.7500 0.7500 0.2500; neighbours 4 Y at 2.93 Å, 4 Ca at 2.93 Å, 6 Rh at 3.39 Å
Volume 77.6 Å³ per formula unit, formation energy -49 kcal/mol

Ca2RhZn
Space group Fm-3m (No. 225), 16 atoms in the conventional cell
Cell: a = 7.042 Å
Ca ×8 at 0.2500 0.2500 0.7500; neighbours 4 Rh at 3.05 Å, 4 Zn at 3.05 Å, 6 Ca at 3.52 Å
Zn ×4 at 0.0000 0.0000 0.0000; neighbours 8 Ca at 3.05 Å
Rh ×4 at 0.5000 0.5000 0.5000; neighbours 8 Ca at 3.05 Å
Volume 87.3 Å³ per formula unit, formation energy -16 kcal/mol

CaZrRh2
Space group Fm-3m (No. 225), 16 atoms in the conventional cell
Cell: a = 6.601 Å
Ca ×4 at 0.0000 0.0000 0.0000; neighbours 8 Rh at 2.86 Å, 6 Zr at 3.30 Å
Zr ×4 at 0.0000 0.0000 0.5000; neighbours 8 Rh at 2.86 Å, 6 Ca at 3.30 Å
Rh ×8 at 0.7500 0.7500 0.2500; neighbours 4 Zr at 2.86 Å, 4 Ca at 2.86 Å, 6 Rh at 3.30 Å
Volume 71.9 Å³ per formula unit, formation energy -48 kcal/mol

CaS
Space group Fm-3m (No. 225), 8 atoms in the conventional cell
Cell: a = 5.670 Å
Ca ×4 at 0.0000 0.5000 0.5000; neighbours 6 S at 2.83 Å
S ×4 at 0.0000 0.0000 0.5000; neighbours 6 Ca at 2.83 Å
Volume 45.6 Å³ per formula unit, formation energy -114 kcal/mol

Ca4Sb2S
Space group I-42d (No. 122), 28 atoms in the conventional cell
Cell: a = 9.091 Å, c = 9.433 Å
Ca ×16 at 0.5714 0.3098 0.3046; neighbours 2 S at 2.94–3.42 Å, 4 Sb at 3.05–3.39 Å
Sb ×8 at 0.3717 0.7500 0.6250; neighbours 8 Ca at 3.05–3.39 Å
S ×4 at 0.0000 0.0000 0.5000; neighbours 8 Ca at 2.94–3.42 Å
Volume 194.9 Å³ per formula unit, formation energy -234 kcal/mol

CaSb2S5
Space group Pc (No. 7), 32 atoms in the conventional cell
Cell: a = 12.472 Å, b = 6.428 Å, c = 10.935 Å, β = 110.99 °
Ca ×2 at 0.3514 0.5744 0.7767; neighbours 6 S at 2.77–3.09 Å
Ca ×2 at 0.9811 0.0608 0.6835; neighbours 7 S at 2.81–3.13 Å
Sb ×2 at 0.3850 0.1172 0.5608; neighbours 3 S at 2.44–2.56 Å
Sb ×2 at 0.6531 0.8457 0.0131; neighbours 5 S at 2.33–2.58 Å
Sb ×2 at 0.1001 0.3766 0.4582; neighbours 4 S at 2.32–2.40 Å
Sb ×2 at 0.8056 0.4551 0.9078; neighbours 4 S at 2.50–2.75 Å
S ×2 at 0.1818 0.2634 0.6754; neighbours 1 Sb at 2.34 Å, 2 Ca at 2.83–2.85 Å
S ×2 at 0.6110 0.6192 0.8293; neighbours 2 Sb at 2.38–2.50 Å, 1 Ca at 3.09 Å
S ×2 at 0.9209 0.8080 0.8949; neighbours 2 Sb at 2.40–2.72 Å, 2 Ca at 3.09–3.13 Å
S ×2 at 0.0573 0.7286 0.4481; neighbours 1 Sb at 2.32 Å, 1 Ca at 3.02 Å
S ×2 at 0.7618 0.1499 0.0592; neighbours 2 Sb at 2.33–2.75 Å, 1 Ca at 2.91 Å
S ×2 at 0.3717 0.4946 0.5340; neighbours 1 Sb at 2.44 Å, 2 Ca at 2.77–2.80 Å
S ×2 at 0.5981 0.1647 0.6991; neighbours 2 Sb at 2.37–2.56 Å
S ×2 at 0.4513 0.9787 0.8806; neighbours 2 Sb at 2.47–2.56 Å, 1 Ca at 2.93 Å
S ×2 at 0.8251 0.6051 0.1269; neighbours 2 Sb at 2.51–2.58 Å, 1 Ca at 2.81 Å
S ×2 at 0.1722 0.1904 0.3187; neighbours 1 Sb at 2.36 Å, 2 Ca at 2.82–2.87 Å
Volume 204.6 Å³ per formula unit, formation energy -123 kcal/mol

CaSc2S4
Space group Pnma (No. 62), 28 atoms in the conventional cell
Cell: a = 11.463 Å, b = 3.715 Å, c = 13.425 Å
Ca ×4 at 0.7602 0.2500 0.3331; neighbours 8 S at 2.90–3.18 Å
Sc ×4 at 0.0855 0.7500 0.4033; neighbours 6 S at 2.52–2.62 Å
Sc ×4 at 0.4423 0.2500 0.3880; neighbours 6 S at 2.54–2.60 Å
S ×4 at 0.0921 0.7500 0.0750; neighbours 3 Sc at 2.54–2.58 Å, 2 Ca at 2.95 Å
S ×4 at 0.9677 0.7500 0.7151; neighbours 3 Sc at 2.52–2.54 Å, 2 Ca at 3.06–3.18 Å
S ×4 at 0.3741 0.7500 0.0326; neighbours 3 Sc at 2.57 Å, 2 Ca at 2.90 Å
S ×4 at 0.2024 0.2500 0.8312; neighbours 3 Sc at 2.60 Å, 2 Ca at 2.92 Å
Volume 142.9 Å³ per formula unit, formation energy -371 kcal/mol